## Crystal structure (calculated, ±0.03 eV/atom)

### BaCaI4
Space group Imma (No. 74), 24 atoms in the conventional cell
Cell: a = 10.222 Å, b = 10.666 Å, c = 9.839 Å
Ba ×4 at 0.0000 0.7500 0.8492; neighbours 8 I at 3.33–3.90 Å
Ca ×4 at 0.2500 0.2500 0.7500; neighbours 6 I at 3.03–3.23 Å
I ×8 at 0.5000 0.4283 0.6951; neighbours 2 Ca at 3.23 Å, 2 Ba at 3.46–3.90 Å
I ×8 at 0.3110 0.7500 0.9489; neighbours 1 Ca at 3.03 Å, 2 Ba at 3.33–3.51 Å
Volume 268.2 Å³ per formula unit, formation energy -1.907 eV/atom


## Crystal structure (±0.7 kcal/mol per atom)

La2FeSe2O2
Space group C2/m (No. 12), 14 atoms in the conventional cell
Cell: a = 11.380 Å, b = 3.947 Å, c = 7.149 Å, β = 121.44 °
La ×4 at 0.1914 0.0000 0.7407
Fe ×2 at 0.0000 0.0000 0.0000
Se ×4 at 0.9419 0.5000 0.6822
O ×4 at 0.3074 0.5000 0.9208
Volume 137.0 Å³ per formula unit, formation energy -411 kcal/mol